SrSm3 polymorphs (computed, ±0.6 kcal/mol)

a) Pm-3m, 151.0 Å³ per formula unit, relative energy 0.2 kcal/mol; a = 5.325 Å
   Sr (0.000, 0.000, 0.000): 12 Sm at 3.77 Å
   Sm (0.000, 0.500, 0.500): 8 Sm at 3.77 Å, 4 Sr at 3.77 Å
b) I4/mmm, 149.8 Å³ per formula unit, relative energy 0.0 kcal/mol; a = 5.308 Å, c = 10.632 Å
   Sr (0.500, 0.500, 0.500): 12 Sm at 3.75 Å
   Sm (0.500, 0.000, 0.750): 8 Sm at 3.75 Å, 4 Sr at 3.76 Å
   Sm (0.500, 0.500, 0.000): 4 Sr at 3.75 Å, 8 Sm at 3.76 Å